## Median bond lengths in relaxed crystals (computed)

bond  neighbours  average length, median (Å)  average length, middle 80% (Å)  crystals  example
Ta–S  4           2.27                        2.27–2.30                       19        Cs2AgTaS4
W–S   4           2.20                        2.19–2.40                       15        W21S8
Pt–S  4           2.33                        2.31–2.35                       20        BaPt2S3
Au–S  4           2.35                        2.34–2.39                       5         KAuP2S7
Hg–S  4           2.56                        2.53–2.61                       59        Ag4HgGe2S7

---

## Average K voltages between lowest structures, 0 K (±0.15 V)

- TaS2: step TaS2 to K2Ta3S6, K per unit of it 0 to 0.67, voltage against K metal 2.36 V
- Ta2S11: step K3Ta2S11 to K4Ta2S11, K per unit of it 3 to 4, voltage against K metal 2.51 V

---

## Crystal structures of TaS2 (±1.9 kJ/mol)

A) R-3m, 57.5 Å³ per formula unit, relative energy 9.6 kJ/mol; a = 3.348 Å, c = 35.561 Å
   Ta (0.667, 0.333, 0.251): 6 S at 2.46 Å
   S (0.667, 0.333, 0.125): 3 Ta at 2.46 Å
   S (0.333, 0.667, 0.294): 3 Ta at 2.46 Å
B) P6_3/mmc, 56.8 Å³ per formula unit, relative energy 0.0 kJ/mol; a = 3.306 Å, c = 12.001 Å
   Ta (0.000, 0.000, 0.250): 6 S at 2.47 Å
   S (0.333, 0.667, 0.120): 3 Ta at 2.47 Å
C) R-3m, 57.2 Å³ per formula unit, relative energy 0.9 kJ/mol; a = 3.306 Å, c = 36.277 Å
   Ta (0.333, 0.667, 0.749): 6 S at 2.46 Å
   S (0.000, 0.000, 0.792): 3 Ta at 2.47 Å
   S (0.000, 0.000, 0.706): 3 Ta at 2.46 Å